# Crystal structures (calculated, ±0.07 eV/atom)

### Zr5Al3
Space group P6_3/mcm (No. 193), 16 atoms in the conventional cell
Cell: a = 8.238 Å, c = 5.621 Å
Zr ×4; neighbours 8 Zr at 2.81–3.50 Å, 6 Al at 2.90 Å
Zr ×6; neighbours 5 Al at 2.83–3.09 Å, 10 Zr at 3.41–3.50 Å
Al ×6; neighbours 9 Zr at 2.83–3.09 Å
Volume 165.2 Å³ per formula unit, formation energy -0.380 eV/atom

### RhCu2Al7
Space group P4/mnc (No. 128), 40 atoms in the conventional cell
Cell: a = 6.387 Å, c = 14.733 Å
Al ×8; neighbours 2 Rh at 2.53 Å, 5 Al at 2.69–2.98 Å
Al ×4; neighbours 1 Rh at 2.50 Å, 4 Cu at 2.61 Å, 4 Al at 2.98 Å
Al ×16; neighbours 1 Rh at 2.53 Å, 3 Cu at 2.53–2.57 Å, 7 Al at 2.73–2.98 Å
Cu ×8; neighbours 8 Al at 2.53–2.61 Å, 3 Cu at 2.56–3.20 Å
Rh ×4; neighbours 9 Al at 2.50–2.53 Å
Volume 150.3 Å³ per formula unit, formation energy -0.385 eV/atom

### MgPaPt2
Space group Fm-3m (No. 225), 16 atoms in the conventional cell
Cell: a = 6.737 Å
Mg ×4; neighbours 8 Pt at 2.92 Å, 6 Pa at 3.37 Å
Pa ×4; neighbours 8 Pt at 2.92 Å, 6 Mg at 3.37 Å, 12 Pa at 4.76 Å
Pt ×8; neighbours 4 Pa at 2.92 Å, 4 Mg at 2.92 Å, 6 Pt at 3.37 Å
Volume 76.4 Å³ per formula unit, formation energy -0.824 eV/atom

### HoOsB2
Space group Pnma (No. 62), 16 atoms in the conventional cell
Cell: a = 5.839 Å, b = 5.273 Å, c = 6.323 Å
Ho ×4; neighbours 8 B at 2.58–2.91 Å, 7 Os at 2.93–3.42 Å, 4 Ho at 3.11–3.36 Å
B ×8; neighbours 2 B at 1.78–1.89 Å, 3 Os at 2.25 Å, 4 Ho at 2.58–2.91 Å
Os ×4; neighbours 6 B at 2.25 Å, 7 Ho at 2.93–3.42 Å, 2 Os at 3.04 Å
Volume 48.7 Å³ per formula unit, formation energy -0.606 eV/atom